Isostructural Q2Te4O11, Q = Pr, Nd, Sm, Eu, Gd, Tb, Dy, Ho, Er, Tm and Lu, C2/c (No. 15) (computed, ±3 kJ/mol per atom)

compound: Pr2Te4O11, Nd2Te4O11, Sm2Te4O11, Eu2Te4O11, Gd2Te4O11, Tb2Te4O11, Dy2Te4O11, Ho2Te4O11, Er2Te4O11, Tm2Te4O11, Lu2Te4O11
a (Å): 12.626, 12.578, 12.497, 12.465, 12.429, 12.392, 12.369, 12.333, 12.307, 12.275, 12.224
b (Å): 5.217, 5.198, 5.166, 5.157, 5.137, 5.117, 5.102, 5.089, 5.076, 5.063, 5.042
c (Å): 16.241, 16.191, 16.117, 16.095, 16.047, 16.003, 15.967, 15.932, 15.902, 15.880, 15.831
β (°): 106.0, 106.1, 106.1, 106.0, 106.2, 106.2, 106.2, 106.2, 106.2, 106.2, 106.2
Q–O distance (Å): 2.37, 2.35, 2.32, 2.31, 2.30, 2.28, 2.26, 2.25, 2.23, 2.22, 2.20
formation energy from the elements (kJ/mol): -3339, -3348, -3348, -3174, -3363, -3377, -3390, -3398, -3407, -3396, -3379